# Mixtures of solids and their lowest-energy products at 0 K (calculated, from a machine-learned potential)

3 HgCl2 + 2 Ho = 3 Hg + 2 HoCl3   -12.90 ± 0.2 eV
GeTe + Bi2Te3: no products of lower energy found
3 ReF7 + 7 Tb = 3 Re + 7 TbF3   -76.98 ± 0.6 eV
MoF6 + PdF2: no products of lower energy found


3 SiBr4 + 4 Tm -> 3 Si + 4 TmBr3   −18.27 ± 0.4 eV
PbBr2 + PdBr2: no products of lower energy found
IrI3 + EuI2: no products of lower energy found
Sb2Se3 + 2 P2Se5 -> 3 Se + PSe + Sb2P3Se9   −0.60 ± 0.7 eV
RuO2 + 4 Cu -> Ru + 2 Cu2O   −0.44 ± 0.14 eV
Tl2O + Cr2O3: no products of lower energy found
AcCl3 + 3 Cs -> Ac + 3 CsCl   −2.31 ± 0.14 eV
2 Cs2Te + OsTe2 -> Os + 4 CsTe   −0.84 ± 0.3 eV


BaS + NiS: no products of lower energy found
KI + SmI3: no products of lower energy found
Tm2S3 + 2 Pm ⟶ Tm + 2 PmS + TmS   -217 ± 20 kJ/mol
PuF4 + Ir: no products of lower energy found
PdF4 + GeF2 ⟶ GeF4 + PdF2   -423 ± 6 kJ/mol
3 NiTe + 2 La ⟶ 3 Ni + La2Te3   -717 ± 30 kJ/mol
CCl4 + NaCl: no products of lower energy found
3 HfO2 + 4 Eu ⟶ 2 Hf + 3 EuO + EuHfO3   -193 ± 20 kJ/mol
CdCl2 + In: no products of lower energy found
KCl + Sr: no products of lower energy found


Be3N2 + SmN: no products of lower energy found
XeF4 + 2 Mg -> Xe + 2 MgF2   -476 ± 3 kcal/mol
ThI4 + 4 Rb -> Th + 4 RbI   -159 ± 4 kcal/mol
CrF3 + 3 Rb -> Cr + 3 RbF   -125 ± 3 kcal/mol
Yb2Se3 + PdSe2: no products of lower energy found
B2S3 + ZrS2: no products of lower energy found
RbF + Ni: no products of lower energy found
ZrBr4 + NbBr5: no products of lower energy found
LaBr3 + PBr3: no products of lower energy found
CCl3 + Cr -> C + CrCl3   -106 ± 2 kcal/mol


ThCl4 + NbCl5: no products of lower energy found
ScF3 + Ir: no products of lower energy found
TbCl3 + Pb: no products of lower energy found
CrBr3 + Ru: no products of lower energy found
As2Se3 + 2 Ga -> 2 As + Ga2Se3   -290 ± 30 kJ/mol
3 XeF4 + 4 Ho -> 3 Xe + 4 HoF3   -6025 ± 40 kJ/mol


ZnO + SrO = SrZnO2
Formation energies (kJ/mol): ZnO -352.3; SrO -593.2; SrZnO2 -946.9.
ΔE = 1×(-946.9) − 1×(-352.3) − 1×(-593.2) ≈ -1 ± 6 kJ/mol

PtF4 + 2 Ba = Pt + 2 BaF2
Formation energies (kJ/mol): PtF4 -605; Ba 0; Pt 0; BaF2 -1214.
ΔE = 1×(0) + 2×(-1214) − 1×(-605) − 2×(0) = -1823 ± 13 kJ/mol

3 SnO2 + 4 Gd = 3 Sn + 2 Gd2O3
Formation energies (kJ/mol): SnO2 -578.4; Gd 0.0; Sn 0.0; Gd2O3 -1839.1.
ΔE = 3×(0.0) + 2×(-1839.1) − 3×(-578.4) − 4×(0.0) ≈ -1943 ± 20 kJ/mol